Relaxed crystal structures (calculated, machine-learned potential, ±1.2 kcal/mol per atom)

YFeGe2
Space group P2_1/m (No. 11), 8 atoms in the conventional cell
Cell: a = 4.351 Å, b = 4.126 Å, c = 8.110 Å, β = 103.27 °
Y ×2 at 0.6200 0.2500 0.7094; neighbours 10 Ge at 2.97–3.45 Å, 5 Fe at 3.10–3.55 Å, 6 Y at 3.91–4.35 Å
Fe ×2 at 0.8831 0.2500 0.1121; neighbours 5 Ge at 2.27–2.41 Å, 2 Fe at 3.07 Å, 5 Y at 3.10–3.55 Å
Ge ×2 at 0.9278 0.2500 0.3998; neighbours 1 Fe at 2.30 Å, 2 Ge at 2.61 Å, 6 Y at 3.11–3.45 Å
Ge ×2 at 0.3195 0.2500 0.0037; neighbours 4 Fe at 2.27–2.41 Å, 2 Ge at 2.60 Å, 4 Y at 2.97–3.41 Å
Volume 70.9 Å³ per formula unit, formation energy -53 kcal/mol

Zr2Fe3Ge
Space group P6_3/mmc (No. 194), 12 atoms in the conventional cell
Cell: a = 5.008 Å, c = 8.183 Å
Zr ×4 at 0.3333 0.6667 0.4350; neighbours 9 Fe at 2.93 Å, 3 Ge at 2.94 Å, 4 Zr at 3.03–3.08 Å
Fe ×6 at 0.6563 0.8282 0.7500; neighbours 4 Fe at 2.43–2.58 Å, 2 Ge at 2.53 Å, 6 Zr at 2.93 Å
Ge ×2 at 0.0000 0.0000 0.0000; neighbours 6 Fe at 2.53 Å, 6 Zr at 2.94 Å
Volume 88.9 Å³ per formula unit, formation energy -66 kcal/mol
Same arrangement of atoms: Hf2PdAl3, Zr2V3Ru, Mn2Cu3Ge, Nb2Co3Si

ZrFeGe2
Space group Pbam (No. 55), 48 atoms in the conventional cell
Cell: a = 9.163 Å, b = 10.147 Å, c = 7.914 Å
Zr ×8 at 0.3260 0.5495 0.2453; neighbours 8 Ge at 2.72–2.92 Å, 4 Fe at 3.01–3.12 Å, 5 Zr at 3.34–4.03 Å
Zr ×4 at 0.3342 0.8206 0.0000; neighbours 7 Ge at 2.73–2.92 Å, 6 Fe at 3.07–3.14 Å, 4 Zr at 3.36 Å
Fe ×8 at 0.0878 0.7534 0.2500; neighbours 6 Ge at 2.39–2.54 Å, 1 Fe at 2.69 Å, 5 Zr at 3.01–3.14 Å
Fe ×4 at 0.5000 0.0000 0.2469; neighbours 6 Ge at 2.48–2.51 Å, 2 Fe at 2.69 Å, 4 Zr at 3.03–3.07 Å
Ge ×8 at 0.3378 0.8200 0.3450; neighbours 1 Ge at 2.45 Å, 3 Fe at 2.48–2.52 Å, 3 Zr at 2.73–2.88 Å
Ge ×4 at 0.0399 0.8808 0.0000; neighbours 2 Fe at 2.40 Å, 1 Ge at 2.53 Å, 6 Zr at 2.77–2.87 Å
Ge ×4 at 0.0433 0.8793 0.5000; neighbours 2 Fe at 2.39 Å, 1 Ge at 2.58 Å, 4 Zr at 2.91 Å
Ge ×4 at 0.1260 0.6028 0.0000; neighbours 4 Fe at 2.50–2.52 Å, 5 Zr at 2.72–2.92 Å
Ge ×4 at 0.1222 0.6003 0.5000; neighbours 4 Fe at 2.51–2.54 Å, 2 Zr at 2.80 Å
Volume 61.3 Å³ per formula unit, formation energy -53 kcal/mol

FeH3
Space group C2/m (No. 12), 16 atoms in the conventional cell
Cell: a = 9.302 Å, b = 2.682 Å, c = 4.402 Å, β = 110.91 °
Fe ×2 at 0.5000 0.0000 0.0000; neighbours 10 H at 1.86–2.49 Å, 4 Fe at 2.58 Å
Fe ×2 at 0.5000 0.5000 0.5000; neighbours 8 H at 1.56–1.68 Å, 4 Fe at 2.58 Å
H ×4 at 0.6085 0.0000 0.6669; neighbours 3 Fe at 1.68–2.06 Å
H ×4 at 0.3920 0.5000 0.7160; neighbours 3 Fe at 1.61–1.86 Å
H ×4 at 0.1627 0.0000 0.7708; neighbours 3 Fe at 1.56–2.49 Å
Volume 25.6 Å³ per formula unit, formation energy 26 kcal/mol

Fe3H
Space group C2 (No. 5), 8 atoms in the conventional cell
Cell: a = 7.163 Å, b = 4.152 Å, c = 2.523 Å, β = 90.08 °
Fe ×4 at 0.6719 0.4285 0.8316; neighbours 1 H at 1.69 Å, 8 Fe at 2.47–2.64 Å
Fe ×2 at 0.0000 0.4551 0.5000; neighbours 2 H at 1.68 Å, 8 Fe at 2.47–2.64 Å
H ×2 at 0.5000 0.6879 0.0000; neighbours 4 Fe at 1.68 Å
Volume 37.5 Å³ per formula unit, formation energy 6 kcal/mol

FeH
Space group Fm-3m (No. 225), 8 atoms in the conventional cell
Cell: a = 3.775 Å
Fe ×4 at 0.0000 0.0000 0.5000; neighbours 6 H at 1.89 Å, 12 Fe at 2.67 Å
H ×4 at 0.0000 0.5000 0.5000; neighbours 6 Fe at 1.89 Å
Volume 13.5 Å³ per formula unit, formation energy 3 kcal/mol
Same arrangement of atoms: RuC, HfC, YbTe, DyTe

FeH3
Space group Pm-3m (No. 221), 4 atoms in the conventional cell
Cell: a = 2.634 Å
Fe ×1 at 0.0000 0.0000 0.0000; neighbours 12 H at 1.86 Å, 6 Fe at 2.63 Å
H ×3 at 0.5000 0.5000 0.0000; neighbours 4 Fe at 1.86 Å
Volume 18.3 Å³ per formula unit, formation energy 35 kcal/mol

K3Na8FeH12N2S6O36
Space group R-3 (No. 148), 204 atoms in the conventional cell
Cell: a = 10.781 Å, c = 24.800 Å
K ×9 at 0.8333 0.1667 0.6667; neighbours 10 O at 2.81–3.00 Å
Na ×6 at 0.6667 0.3333 0.4609; neighbours 6 O at 2.31–2.47 Å
Na ×18 at 0.5044 0.0242 0.7574; neighbours 7 O at 2.32–2.73 Å
Fe ×3 at 0.0000 0.0000 0.0000; neighbours 6 O at 1.99 Å
H ×18 at 0.3658 0.9016 0.8596; neighbours 1 O at 0.97 Å
H ×18 at 0.5044 0.8971 0.8607; neighbours 1 O at 0.97 Å
S ×18 at 0.5008 0.9886 0.6112; neighbours 4 O at 1.46–1.51 Å
N ×6 at 0.6667 0.3333 0.7603; neighbours 3 O at 1.25 Å
O ×18 at 0.4447 0.8295 0.6163; neighbours 1 S at 1.51 Å, 1 Fe at 1.99 Å, 2 Na at 2.47–2.73 Å
O ×18 at 0.5243 0.0536 0.6645; neighbours 1 S at 1.46 Å, 1 Na at 2.32 Å, 2 K at 2.87–2.92 Å
O ×18 at 0.3029 0.3785 0.9152; neighbours 1 S at 1.46 Å, 1 Na at 2.42 Å, 1 K at 2.81 Å
O ×18 at 0.0613 0.3408 0.9144; neighbours 1 S at 1.46 Å, 1 Na at 2.37 Å, 1 K at 3.00 Å
O ×18 at 0.1127 0.5424 0.8361; neighbours 2 H at 0.97 Å, 2 Na at 2.31–2.33 Å
O ×18 at 0.7307 0.2634 0.7605; neighbours 1 N at 1.25 Å, 2 Na at 2.51 Å, 1 K at 2.98 Å
Volume 832.2 Å³ per formula unit, formation energy -2566 kcal/mol

---

Relaxed crystal structures (±5 kJ/mol per atom)

### K2Fe3H4P4O16
Space group P2_1/c (No. 14), 58 atoms in the conventional cell
Cell: a = 9.079 Å, b = 8.127 Å, c = 9.253 Å, β = 99.11 °
K ×4; neighbours 8 O at 2.64–3.35 Å
Fe ×4; neighbours 6 O at 2.07–2.21 Å
Fe ×2; neighbours 6 O at 2.09–2.19 Å
P ×4; neighbours 4 O at 1.51–1.62 Å
P ×4; neighbours 4 O at 1.50–1.64 Å
H ×4; neighbours 1 O at 0.98 Å
H ×4; neighbours 1 O at 0.98 Å
O ×4; neighbours 1 P at 1.51 Å, 1 Fe at 2.07 Å, 1 K at 2.64 Å
O ×4; neighbours 2 P at 1.62–1.64 Å, 2 K at 2.83–3.02 Å
O ×4; neighbours 1 P at 1.51 Å, 1 Fe at 2.19 Å, 1 K at 2.88 Å
O ×4; neighbours 1 P at 1.52 Å, 2 Fe at 2.07–2.12 Å
O ×4; neighbours 1 P at 1.52 Å, 2 Fe at 2.09–2.21 Å
O ×4; neighbours 1 P at 1.51 Å, 2 Fe at 2.13 Å
O ×4; neighbours 1 P at 1.50 Å, 3 K at 2.70–3.35 Å
O ×4; neighbours 2 H at 0.98 Å, 1 Fe at 2.10 Å, 1 K at 3.04 Å
Volume 337.0 Å³ per formula unit, formation energy -5920 kJ/mol

---

### KFe3H22P8O36
Space group C2/c (No. 15), 280 atoms in the conventional cell
Cell: a = 16.820 Å, b = 9.569 Å, c = 17.470 Å, β = 91.51 °
K ×4; neighbours 12 O at 2.86–3.19 Å
Fe ×8; neighbours 6 O at 1.95–2.03 Å
Fe ×4; neighbours 6 O at 1.96–2.03 Å
P ×8; neighbours 4 O at 1.50–1.57 Å
P ×8; neighbours 4 O at 1.50–1.58 Å
P ×8; neighbours 4 O at 1.50–1.57 Å
P ×8; neighbours 4 O at 1.52–1.59 Å
H ×8; neighbours 1 O at 1.00 Å
H ×8; neighbours 1 O at 0.99 Å
H ×8; neighbours 1 O at 0.98 Å
H ×8; neighbours 1 O at 0.99 Å
H ×8; neighbours 1 O at 0.99 Å
H ×8; neighbours 1 O at 0.99 Å
H ×8; neighbours 1 O at 0.98 Å
H ×8; neighbours 1 O at 0.96 Å
H ×8; neighbours 1 O at 0.97 Å
H ×8; neighbours 1 O at 0.97 Å
H ×8; neighbours 1 O at 0.97 Å
O ×8; neighbours 1 P at 1.50 Å, 1 Fe at 1.96 Å
O ×8; neighbours 1 P at 1.50 Å, 1 Fe at 1.97 Å, 1 K at 2.97 Å
O ×8; neighbours 1 H at 0.99 Å, 1 P at 1.56 Å, 1 K at 2.87 Å
O ×8; neighbours 1 H at 0.99 Å, 1 P at 1.57 Å
O ×8; neighbours 1 P at 1.50 Å, 1 Fe at 1.95 Å
O ×8; neighbours 1 P at 1.50 Å, 1 Fe at 1.98 Å, 1 K at 2.86 Å
O ×8; neighbours 1 H at 0.98 Å, 1 P at 1.56 Å
O ×8; neighbours 1 H at 0.99 Å, 1 P at 1.58 Å, 1 K at 3.05 Å
O ×8; neighbours 1 P at 1.50 Å, 1 Fe at 1.96 Å
O ×8; neighbours 1 P at 1.51 Å, 1 Fe at 1.99 Å, 1 K at 2.87 Å
O ×8; neighbours 1 H at 0.98 Å, 1 P at 1.56 Å
O ×8; neighbours 1 H at 0.99 Å, 1 P at 1.57 Å, 1 K at 3.19 Å
O ×8; neighbours 1 P at 1.52 Å, 1 Fe at 2.03 Å
O ×8; neighbours 1 P at 1.52 Å, 1 Fe at 2.03 Å
O ×8; neighbours 1 P at 1.52 Å, 1 Fe at 2.03 Å
O ×8; neighbours 1 H at 1.00 Å, 1 P at 1.59 Å
O ×8; neighbours 2 H at 0.97 Å
O ×8; neighbours 2 H at 0.96 Å
Volume 702.8 Å³ per formula unit, formation energy -12149 kJ/mol

---

### K3Fe3H2P4O17
Space group Pnna (No. 52), 116 atoms in the conventional cell
Cell: a = 10.657 Å, b = 20.727 Å, c = 6.513 Å
K ×4; neighbours 9 O at 2.65–3.50 Å
K ×8; neighbours 8 O at 2.67–3.16 Å
Fe ×4; neighbours 6 O at 1.93–2.04 Å
Fe ×8; neighbours 6 O at 1.92–2.08 Å
P ×8; neighbours 4 O at 1.51–1.58 Å
P ×8; neighbours 4 O at 1.50–1.55 Å
H ×8; neighbours 1 O at 0.97 Å
O ×8; neighbours 1 P at 1.51 Å, 1 Fe at 2.06 Å, 2 K at 2.97–3.50 Å
O ×8; neighbours 1 P at 1.57 Å, 2 Fe at 2.04–2.08 Å
O ×8; neighbours 1 P at 1.51 Å, 1 Fe at 2.04 Å, 1 K at 2.72 Å
O ×8; neighbours 1 P at 1.58 Å, 2 Fe at 2.04–2.07 Å
O ×8; neighbours 1 P at 1.55 Å, 1 Fe at 1.92 Å, 2 K at 2.67–2.73 Å
O ×8; neighbours 1 P at 1.55 Å, 1 Fe at 1.92 Å, 2 K at 2.74–2.80 Å
O ×8; neighbours 1 P at 1.50 Å, 3 K at 2.67–2.90 Å
O ×8; neighbours 1 P at 1.54 Å, 1 Fe at 1.93 Å, 1 K at 2.70 Å
O ×4; neighbours 2 H at 0.97 Å, 3 K at 2.65–3.16 Å
Volume 359.7 Å³ per formula unit, formation energy -6316 kJ/mol

---

### KFeH4P4O14
Space group P-1 (No. 2), 24 atoms in the conventional cell
Cell: a = 4.977 Å, b = 7.419 Å, c = 7.767 Å, α = 82.80 °, β = 83.56 °, γ = 74.44 °
K ×1; neighbours 8 O at 2.68–3.29 Å
Fe ×1; neighbours 6 O at 1.98–2.01 Å
P ×2; neighbours 4 O at 1.49–1.60 Å
P ×2; neighbours 4 O at 1.49–1.59 Å
H ×2; neighbours 1 O at 1.00 Å
H ×2; neighbours 1 O at 1.00 Å
O ×2; neighbours 1 P at 1.51 Å, 1 Fe at 2.01 Å, 1 K at 2.80 Å
O ×2; neighbours 1 P at 1.49 Å
O ×2; neighbours 1 P at 1.51 Å, 1 Fe at 1.98 Å, 1 K at 2.68 Å
O ×2; neighbours 1 P at 1.49 Å, 1 Fe at 1.98 Å
O ×2; neighbours 2 P at 1.59 Å
O ×2; neighbours 1 H at 1.00 Å, 1 P at 1.54 Å, 1 K at 3.29 Å
O ×2; neighbours 1 H at 1.00 Å, 1 P at 1.56 Å, 1 K at 2.78 Å
Volume 273.2 Å³ per formula unit, formation energy -4900 kJ/mol

---

### KFeVH5P2O11
Space group P2_1/c (No. 14), 84 atoms in the conventional cell
Cell: a = 9.627 Å, b = 9.559 Å, c = 12.125 Å, β = 128.24 °
K ×4; neighbours 10 O at 2.78–3.44 Å
V ×4; neighbours 6 O at 1.94–2.11 Å
Fe ×4; neighbours 6 O at 1.93–2.16 Å
P ×4; neighbours 4 O at 1.52–1.56 Å
P ×4; neighbours 4 O at 1.51–1.54 Å
H ×4; neighbours 1 O at 0.98 Å
H ×4; neighbours 1 O at 0.98 Å
H ×4; neighbours 1 O at 0.97 Å
H ×4; neighbours 1 O at 0.98 Å
H ×4; neighbours 1 O at 0.98 Å
O ×4; neighbours 1 P at 1.51 Å, 1 Fe at 1.95 Å, 2 K at 2.81–3.44 Å
O ×4; neighbours 1 P at 1.52 Å, 1 Fe at 1.93 Å, 1 K at 3.33 Å
O ×4; neighbours 2 H at 0.97 Å, 1 K at 3.30 Å
O ×4; neighbours 2 H at 0.98 Å, 1 Fe at 2.11 Å, 1 K at 3.11 Å
O ×4; neighbours 1 P at 1.52 Å, 1 V at 2.01 Å, 1 K at 2.91 Å
O ×4; neighbours 1 P at 1.52 Å, 1 Fe at 1.94 Å, 1 K at 2.84 Å
O ×4; neighbours 1 P at 1.54 Å, 1 Fe at 1.98 Å, 1 K at 3.03 Å
O ×4; neighbours 1 P at 1.56 Å, 1 V at 1.94 Å
O ×4; neighbours 1 H at 0.98 Å, 2 V at 2.11 Å, 1 Fe at 2.16 Å
O ×4; neighbours 1 P at 1.54 Å, 1 V at 1.96 Å, 1 K at 2.78 Å
O ×4; neighbours 1 P at 1.54 Å, 1 V at 1.95 Å, 1 K at 3.01 Å
Volume 219.1 Å³ per formula unit, formation energy -4056 kJ/mol

---

### KFe3H6S2O14
Space group R-3m (No. 166), 78 atoms in the conventional cell
Cell: a = 7.267 Å, c = 17.024 Å
K ×3; neighbours 12 O at 2.81–2.94 Å
Fe ×9; neighbours 6 O at 1.97–2.06 Å
H ×18; neighbours 1 O at 0.97 Å
S ×6; neighbours 4 O at 1.46–1.48 Å
O ×6; neighbours 1 S at 1.46 Å
O ×18; neighbours 1 S at 1.48 Å, 1 Fe at 2.06 Å, 1 K at 2.94 Å
O ×18; neighbours 1 H at 0.97 Å, 2 Fe at 1.97 Å, 1 K at 2.81 Å
Volume 259.5 Å³ per formula unit, formation energy -3945 kJ/mol
Same arrangement of atoms: KCr3H6S2O14, NaV3H6S2O14, NaFe3H6S2O14

---

### K2FeH8S2O12
Space group C2 (No. 5), 100 atoms in the conventional cell
Cell: a = 11.885 Å, b = 9.432 Å, c = 9.829 Å, β = 94.85 °
K ×4; neighbours 9 O at 2.66–3.31 Å
K ×4; neighbours 10 O at 2.75–3.22 Å
Fe ×2; neighbours 6 O at 2.08–2.14 Å
Fe ×2; neighbours 6 O at 2.09–2.14 Å
H ×4; neighbours 1 O at 0.98 Å
H ×4; neighbours 1 O at 0.98 Å
H ×4; neighbours 1 O at 0.97 Å
H ×4; neighbours 1 O at 0.98 Å
H ×4; neighbours 1 O at 0.98 Å
H ×4; neighbours 1 O at 0.98 Å
H ×4; neighbours 1 O at 0.98 Å
H ×4; neighbours 1 O at 0.98 Å
S ×4; neighbours 4 O at 1.46–1.49 Å
S ×4; neighbours 4 O at 1.47–1.49 Å
O ×2; neighbours 2 H at 0.98 Å, 1 Fe at 2.11 Å, 2 K at 2.99 Å
O ×2; neighbours 2 H at 0.98 Å, 1 Fe at 2.08 Å, 2 K at 3.11 Å
O ×4; neighbours 1 S at 1.49 Å, 1 Fe at 2.09 Å, 2 K at 2.84–2.95 Å
O ×4; neighbours 1 S at 1.49 Å, 1 K at 2.90 Å
O ×4; neighbours 1 S at 1.48 Å, 1 K at 2.82 Å
O ×4; neighbours 1 S at 1.47 Å, 1 Fe at 2.09 Å, 2 K at 3.01–3.09 Å
O ×4; neighbours 1 S at 1.46 Å, 2 K at 2.67–2.75 Å
O ×4; neighbours 2 H at 0.98 Å, 1 Fe at 2.14 Å, 1 K at 2.88 Å
O ×4; neighbours 2 H at 0.98 Å, 1 Fe at 2.13 Å, 1 K at 2.81 Å
O ×4; neighbours 2 H at 0.97 Å, 1 Fe at 2.14 Å, 2 K at 3.22–3.31 Å
O ×4; neighbours 1 S at 1.47 Å, 2 K at 2.66–2.88 Å
O ×4; neighbours 1 S at 1.48 Å, 1 K at 2.84 Å
O ×4; neighbours 1 S at 1.47 Å, 2 K at 2.75–2.97 Å
Volume 274.5 Å³ per formula unit, formation energy -3726 kJ/mol

---

### KFeH5S2O10
Space group P1 (No. 1), 19 atoms in the conventional cell
Cell: a = 4.550 Å, b = 5.805 Å, c = 8.173 Å, α = 102.99 °, β = 99.55 °, γ = 96.21 °
K ×1; neighbours 10 O at 2.66–3.32 Å
Fe ×1; neighbours 6 O at 2.07–2.13 Å
H ×1; neighbours 1 O at 0.97 Å
H ×1; neighbours 1 O at 0.98 Å
H ×1; neighbours 1 O at 0.97 Å
H ×1; neighbours 1 O at 0.97 Å
H ×1; neighbours 1 O at 1.03 Å
S ×1; neighbours 4 O at 1.44–1.55 Å
S ×1; neighbours 4 O at 1.46–1.48 Å
O ×1; neighbours 2 H at 0.97 Å, 1 Fe at 2.12 Å, 1 K at 3.32 Å
O ×1; neighbours 2 H at 0.97 Å, 1 Fe at 2.12 Å, 1 K at 3.08 Å
O ×1; neighbours 1 H at 1.03 Å, 1 S at 1.55 Å, 2 K at 2.99–3.20 Å
O ×1; neighbours 1 S at 1.48 Å, 2 K at 2.88–3.18 Å
O ×1; neighbours 1 S at 1.46 Å, 1 Fe at 2.13 Å
O ×1; neighbours 1 S at 1.48 Å, 1 Fe at 2.07 Å
O ×1; neighbours 1 S at 1.44 Å, 1 K at 2.77 Å
O ×1; neighbours 1 S at 1.46 Å, 1 K at 2.81 Å
O ×1; neighbours 1 S at 1.46 Å, 1 Fe at 2.13 Å, 1 K at 2.74 Å
O ×1; neighbours 1 S at 1.48 Å, 1 Fe at 2.07 Å, 1 K at 2.66 Å
Volume 205.0 Å³ per formula unit, formation energy -2806 kJ/mol